Crystal structure (computed, ±3 kJ/mol per atom)

### AgLa2O4
Space group I4/mmm (No. 139), 14 atoms in the conventional cell
Cell: a = 4.020 Å, c = 12.980 Å
La ×4 at 0.0000 0.0000 0.3618; neighbours 9 O at 2.20–2.93 Å
Ag ×2 at 0.5000 0.5000 0.5000; neighbours 6 O at 2.01–2.49 Å
O ×4 at 0.0000 0.5000 0.0000; neighbours 2 Ag at 2.01 Å, 4 La at 2.69 Å
O ×4 at 0.0000 0.0000 0.1920; neighbours 5 La at 2.20–2.93 Å, 1 Ag at 2.49 Å
Volume 104.9 Å³ per formula unit, formation energy −1665 kJ/mol

Crystal structure (±0.03 eV/atom)

### AgLa2S2O
Space group P1 (No. 1), 6 atoms in the conventional cell
Cell: a = 3.881 Å, b = 3.886 Å, c = 9.850 Å, α = 100.49 °, β = 93.82 °, γ = 90.00 °
La ×1 at 0.8978 0.7763 0.6481; neighbours 2 O at 2.41 Å, 4 S at 2.97–2.98 Å
La ×1 at 0.3533 0.1402 0.3519; neighbours 2 O at 2.41 Å, 4 S at 2.97 Å
Ag ×1 at 0.6216 0.4590 0.0006; neighbours 2 S at 2.35 Å
S ×1 at 0.8346 0.5851 0.2329; neighbours 1 Ag at 2.35 Å, 4 La at 2.97 Å
S ×1 at 0.4207 0.3308 0.7668; neighbours 1 Ag at 2.35 Å, 4 La at 2.97–2.98 Å
O ×1 at 0.3720 0.7085 0.4997; neighbours 4 La at 2.41 Å
Volume 145.7 Å³ per formula unit, formation energy -2.061 eV/atom